Relaxed crystal structures (calculated, ±5 kJ/mol per atom)

### Ba2FeBiS5
Space group Pnma (No. 62), 36 atoms in the conventional cell
Cell: a = 12.072 Å, b = 8.871 Å, c = 8.809 Å
Ba ×8 at 0.6776 0.5094 0.6175; neighbours 8 S at 3.23–3.34 Å
Fe ×4 at 0.9054 0.7500 0.8298; neighbours 4 S at 2.20–2.28 Å
Bi ×4 at 0.9827 0.7500 0.4661; neighbours 6 S at 2.54–3.20 Å
S ×8 at 0.9450 0.5464 0.6813; neighbours 1 Fe at 2.28 Å, 2 Bi at 2.66–3.06 Å, 2 Ba at 3.29–3.34 Å
S ×4 at 0.7837 0.7500 0.3734; neighbours 1 Bi at 2.54 Å, 4 Ba at 3.26–3.29 Å
S ×4 at 0.7241 0.7500 0.8848; neighbours 1 Fe at 2.24 Å, 1 Bi at 3.20 Å, 4 Ba at 3.23–3.30 Å
S ×4 at 0.5057 0.7500 0.4610; neighbours 1 Fe at 2.20 Å, 4 Ba at 3.27 Å
Volume 235.8 Å³ per formula unit, formation energy -1199 kJ/mol

### H3NO
Space group P1 (No. 1), 20 atoms in the conventional cell
Cell: a = 5.525 Å, b = 5.946 Å, c = 7.056 Å, α = 83.03 °, β = 86.36 °, γ = 86.97 °
H ×1 at 0.4084 0.6301 0.4596
H ×1 at 0.2856 0.7885 0.0492; neighbours 1 O at 0.97 Å
H ×1 at 0.3391 0.4125 0.9812
H ×1 at 0.3943 0.4847 0.8974
H ×1 at 0.1239 0.0885 0.3011; neighbours 1 N at 1.02 Å
H ×1 at 0.4390 0.6951 0.5380
H ×1 at 0.8335 0.1799 0.0335; neighbours 1 H at 0.74 Å
H ×1 at 0.3738 0.1522 0.3945; neighbours 1 N at 1.02 Å
H ×1 at 0.8778 0.7077 0.7446
H ×1 at 0.0073 0.6880 0.7122
H ×1 at 0.5412 0.0903 0.8236; neighbours 1 N at 1.02 Å
H ×1 at 0.9275 0.1686 0.9546; neighbours 1 H at 0.74 Å
N ×1 at 0.8441 0.1916 0.5516; neighbours 2 O at 1.20–1.35 Å
N ×1 at 0.4561 0.9398 0.8403; neighbours 1 H at 1.02 Å, 1 O at 1.37 Å
N ×1 at 0.9432 0.6743 0.2188; neighbours 1 O at 1.15 Å
N ×1 at 0.2056 0.2135 0.3570; neighbours 2 H at 1.02 Å, 1 O at 1.44 Å
O ×1 at 0.0845 0.2294 0.5418; neighbours 2 N at 1.35–1.44 Å
O ×1 at 0.7756 0.6019 0.1644; neighbours 1 N at 1.15 Å
O ×1 at 0.3696 0.9288 0.0268; neighbours 1 H at 0.97 Å, 1 N at 1.37 Å
O ×1 at 0.7698 0.1346 0.4101; neighbours 1 N at 1.20 Å
Volume 57.3 Å³ per formula unit, formation energy 32 kJ/mol

### MgSi2
Space group Cm (No. 8), 24 atoms in the conventional cell
Cell: a = 10.221 Å, b = 3.704 Å, c = 12.291 Å, β = 102.88 °
Mg ×2 at 0.4014 0.5000 0.1386; neighbours 6 Si at 2.64–3.05 Å, 1 Mg at 3.23 Å
Mg ×2 at 0.0459 0.5000 0.8380; neighbours 9 Si at 2.69–3.09 Å, 1 Mg at 2.96 Å
Mg ×2 at 0.4110 0.0000 0.5989; neighbours 6 Si at 2.69–3.02 Å, 3 Mg at 2.96–3.29 Å
Mg ×2 at 0.3114 0.5000 0.3744; neighbours 7 Si at 2.83–3.03 Å, 3 Mg at 3.23–3.29 Å
Si ×2 at 0.2653 0.0000 0.8922; neighbours 4 Si at 2.32–2.45 Å, 3 Mg at 2.87–3.09 Å
Si ×2 at 0.1424 0.5000 0.1582; neighbours 2 Si at 2.40 Å, 4 Mg at 2.71–3.05 Å
Si ×2 at 0.0890 0.0000 0.3246; neighbours 2 Si at 2.37 Å, 4 Mg at 2.64–3.03 Å
Si ×2 at 0.2045 0.5000 0.5966; neighbours 3 Si at 2.39 Å, 3 Mg at 2.80–3.01 Å
Si ×2 at 0.1293 0.0000 0.0316; neighbours 4 Si at 2.39–2.44 Å, 3 Mg at 2.92–2.99 Å
Si ×2 at 0.4047 0.5000 0.9223; neighbours 3 Si at 2.32–2.39 Å, 3 Mg at 2.67–2.69 Å
Si ×2 at 0.1398 0.0000 0.6972; neighbours 3 Si at 2.40–2.45 Å, 4 Mg at 2.84–3.02 Å
Si ×2 at 0.0351 0.5000 0.4271; neighbours 3 Si at 2.37–2.39 Å, 4 Mg at 2.69–3.03 Å
Volume 56.7 Å³ per formula unit, formation energy 48 kJ/mol

---

Relaxed crystal structure (±1.2 kcal/mol per atom)

Ti3C3N7
Space group P2_12_12_1 (No. 19), 104 atoms in the conventional cell
Cell: a = 5.986 Å, b = 11.762 Å, c = 15.731 Å
Ti ×4; neighbours 5 N at 1.94–2.21 Å, 1 Ti at 2.72 Å
Ti ×4; neighbours 6 N at 1.90–2.70 Å, 1 Ti at 2.82 Å
Ti ×4; neighbours 6 N at 2.02–2.36 Å, 1 Ti at 2.72 Å
Ti ×4; neighbours 6 N at 2.00–2.31 Å, 1 Ti at 2.82 Å
Ti ×4; neighbours 6 N at 2.03–2.30 Å, 1 C at 2.18 Å
Ti ×4; neighbours 7 N at 2.08–2.49 Å, 1 C at 2.16 Å
C ×4; neighbours 2 N at 1.21–1.24 Å
C ×4; neighbours 2 N at 1.28–1.32 Å, 2 Ti at 2.16–2.18 Å
C ×4; neighbours 2 N at 1.20–1.24 Å
C ×4; neighbours 2 N at 1.18–1.29 Å
C ×4; neighbours 2 N at 1.23 Å
C ×4; neighbours 2 N at 1.20–1.24 Å
N ×4; neighbours 1 C at 1.24 Å, 3 Ti at 2.20–2.39 Å
N ×4; neighbours 1 C at 1.21 Å, 2 Ti at 2.07–2.37 Å
N ×4; neighbours 1 C at 1.28 Å, 3 Ti at 2.15–2.70 Å
N ×4; neighbours 1 C at 1.32 Å, 3 Ti at 2.03–2.13 Å
N ×4; neighbours 1 C at 1.24 Å, 2 Ti at 2.02–2.10 Å
N ×4; neighbours 1 C at 1.20 Å, 1 Ti at 2.05 Å
N ×4; neighbours 1 C at 1.29 Å, 3 Ti at 2.05–2.30 Å
N ×4; neighbours 1 C at 1.18 Å, 1 Ti at 2.09 Å
N ×4; neighbours 1 C at 1.23 Å, 2 Ti at 2.16–2.21 Å
N ×4; neighbours 1 C at 1.24 Å, 3 Ti at 2.15–2.49 Å
N ×4; neighbours 1 C at 1.20 Å, 2 Ti at 2.10–2.31 Å
N ×4; neighbours 1 C at 1.24 Å, 3 Ti at 2.13–2.34 Å
N ×4; neighbours 4 Ti at 1.97–2.11 Å
N ×4; neighbours 4 Ti at 1.90–2.12 Å
Volume 138.5 Å³ per formula unit, formation energy -106 kcal/mol